Crystal structure (calculated, from a machine-learned potential, ±3 kJ/mol per atom)

### Rb3PrCl6
Space group Fm-3m (No. 225), 40 atoms in the conventional cell
Cell: a = 11.466 Å
Rb ×8 at 0.2500 0.7500 0.7500; neighbours 12 Cl at 4.06 Å
Rb ×4 at 0.5000 0.0000 0.5000; neighbours 6 Cl at 3.03 Å
Pr ×4 at 0.5000 0.0000 0.0000; neighbours 6 Cl at 2.70 Å
Cl ×24 at 0.2356 0.0000 0.5000; neighbours 1 Pr at 2.70 Å, 5 Rb at 3.03–4.06 Å
Volume 376.8 Å³ per formula unit, formation energy -2271 kJ/mol